Crystal structures (computed, from a machine-learned potential, ±3 kJ/mol per atom)

ZnV2P3NO15
Space group P2_1/c (No. 14), 88 atoms in the conventional cell
Cell: a = 11.603 Å, b = 8.901 Å, c = 14.462 Å, β = 125.19 °
V ×4 at 0.0485 0.7537 0.0425; neighbours 6 O at 1.58–2.10 Å
V ×4 at 0.0483 0.7612 0.2517; neighbours 6 O at 1.58–2.11 Å
Zn ×4 at 0.5905 0.7511 0.9216; neighbours 4 O at 1.89–2.01 Å
P ×4 at 0.1563 0.0063 0.4486; neighbours 4 O at 1.48–1.56 Å
P ×4 at 0.8549 0.9996 0.0592; neighbours 4 O at 1.47–1.57 Å
P ×4 at 0.3421 0.8484 0.7897; neighbours 4 O at 1.53–1.57 Å
N ×4 at 0.4095 0.3381 0.3340; neighbours 1 O at 1.12 Å
O ×4 at 0.9928 0.9023 0.1205; neighbours 1 P at 1.57 Å, 2 V at 2.05–2.07 Å
O ×4 at 0.0315 0.1198 0.3898; neighbours 1 P at 1.56 Å, 2 V at 2.07–2.11 Å
O ×4 at 0.1440 0.9119 0.3535; neighbours 1 P at 1.55 Å, 1 V at 1.82 Å
O ×4 at 0.8706 0.1047 0.1504; neighbours 1 P at 1.54 Å, 1 V at 1.81 Å
O ×4 at 0.8999 0.7669 0.2323; neighbours 1 V at 1.58 Å
O ×4 at 0.2016 0.7565 0.7178; neighbours 1 P at 1.57 Å, 2 V at 2.10 Å
O ×4 at 0.8541 0.0958 0.9700; neighbours 1 P at 1.54 Å, 1 V at 1.83 Å
O ×4 at 0.1304 0.9020 0.5204; neighbours 1 P at 1.55 Å, 1 V at 1.81 Å
O ×4 at 0.7266 0.9077 0.0071; neighbours 1 P at 1.47 Å, 1 Zn at 1.93 Å
O ×4 at 0.2981 0.0752 0.5200; neighbours 1 P at 1.48 Å, 1 Zn at 1.89 Å
O ×4 at 0.9004 0.7652 0.9245; neighbours 1 V at 1.58 Å
O ×4 at 0.4448 0.8075 0.7597; neighbours 1 P at 1.53 Å, 1 Zn at 2.01 Å
O ×4 at 0.4197 0.8110 0.9152; neighbours 1 P at 1.53 Å, 1 Zn at 2.00 Å
O ×4 at 0.2906 0.0149 0.7613; neighbours 1 P at 1.56 Å
O ×4 at 0.4773 0.8697 0.1242; neighbours 1 N at 1.12 Å
Volume 305.1 Å³ per formula unit, formation energy -4297 kJ/mol

YP4NO12
Space group C222_1 (No. 20), 144 atoms in the conventional cell
Cell: a = 10.043 Å, b = 11.229 Å, c = 18.672 Å
Y ×8 at 0.2329 0.7952 0.6357; neighbours 7 O at 2.22–2.43 Å
P ×4 at 0.6850 0.0000 0.0000; neighbours 4 O at 1.48–1.59 Å
P ×8 at 0.0308 0.2805 0.0073; neighbours 4 O at 1.48–1.63 Å
P ×8 at 0.1159 0.1705 0.1368; neighbours 4 O at 1.46–1.60 Å
P ×8 at 0.3009 0.0085 0.2083; neighbours 4 O at 1.47–1.63 Å
P ×4 at 0.0000 0.6756 0.2500; neighbours 4 O at 1.47–1.61 Å
N ×8 at 0.8085 0.1858 0.8578; neighbours 1 O at 1.35 Å
O ×8 at 0.7594 0.9484 0.9393; neighbours 1 P at 1.48 Å, 1 Y at 2.22 Å
O ×8 at 0.0837 0.5936 0.9659; neighbours 2 P at 1.59 Å
O ×8 at 0.8920 0.2691 0.0327; neighbours 1 P at 1.48 Å, 1 Y at 2.41 Å
O ×8 at 0.0753 0.2585 0.9331; neighbours 1 P at 1.48 Å, 1 Y at 2.35 Å
O ×8 at 0.1223 0.1903 0.0549; neighbours 2 P at 1.55–1.63 Å
O ×8 at 0.9827 0.1626 0.1678; neighbours 1 P at 1.46 Å, 1 Y at 2.30 Å
O ×8 at 0.1918 0.2813 0.1723; neighbours 1 N at 1.35 Å, 1 P at 1.60 Å
O ×8 at 0.2057 0.0600 0.1450; neighbours 2 P at 1.54–1.63 Å
O ×8 at 0.2447 0.0421 0.2787; neighbours 1 P at 1.48 Å, 1 Y at 2.43 Å
O ×8 at 0.3265 0.8848 0.1855; neighbours 1 P at 1.47 Å, 1 Y at 2.30 Å
O ×8 at 0.9328 0.5846 0.1943; neighbours 2 P at 1.60 Å
O ×8 at 0.1029 0.7434 0.2114; neighbours 1 P at 1.47 Å, 1 Y at 2.22 Å
Volume 263.2 Å³ per formula unit, formation energy -3974 kJ/mol

Zn4P6N12O
Space group I-43m (No. 217), 46 atoms in the conventional cell
Cell: a = 8.010 Å
Zn ×8 at 0.8518 0.8518 0.8518; neighbours 3 N at 2.03 Å, 1 O at 2.06 Å
P ×12 at 0.5000 0.0000 0.7500; neighbours 4 N at 1.63 Å
N ×24 at 0.6374 0.6374 0.0982; neighbours 2 P at 1.63 Å, 1 Zn at 2.03 Å
O ×2 at 0.0000 0.0000 0.0000; neighbours 4 Zn at 2.06 Å
Volume 256.9 Å³ per formula unit, formation energy -1480 kJ/mol

ZnP2NO9
Space group P-1 (No. 2), 26 atoms in the conventional cell
Cell: a = 6.903 Å, b = 7.447 Å, c = 7.798 Å, α = 90.23 °, β = 114.84 °, γ = 95.65 °
Zn ×2 at 0.7757 0.7407 0.5184; neighbours 4 O at 1.93–1.97 Å
P ×2 at 0.9625 0.9130 0.2535; neighbours 4 O at 1.48–1.84 Å
P ×2 at 0.3308 0.5841 0.2798; neighbours 4 O at 1.47–1.82 Å
N ×2 at 0.4761 0.7972 0.8500; neighbours 1 O at 1.07 Å
O ×2 at 0.9837 0.7753 0.0665; neighbours 1 O at 1.31 Å, 1 P at 1.84 Å
O ×2 at 0.7478 0.9623 0.1265; neighbours 1 P at 1.48 Å
O ×2 at 0.9782 0.7894 0.4089; neighbours 1 P at 1.50 Å, 1 Zn at 1.93 Å
O ×2 at 0.1530 0.0504 0.3014; neighbours 1 P at 1.50 Å, 1 Zn at 1.97 Å
O ×2 at 0.4255 0.4795 0.1794; neighbours 1 P at 1.47 Å
O ×2 at 0.1908 0.4868 0.3610; neighbours 1 P at 1.50 Å, 1 Zn at 1.93 Å
O ×2 at 0.1303 0.6738 0.0713; neighbours 1 O at 1.31 Å, 1 P at 1.82 Å
O ×2 at 0.4644 0.7524 0.3916; neighbours 1 P at 1.51 Å, 1 Zn at 1.96 Å
O ×2 at 0.4901 0.8712 0.7381; neighbours 1 N at 1.07 Å
Volume 180.8 Å³ per formula unit, formation energy -1708 kJ/mol

---

Crystal structure

### ZnPNO4
Space group P2_1 (No. 4), 28 atoms in the conventional cell
Cell: a = 8.789 Å, b = 5.479 Å, c = 8.857 Å, β = 103.84 °
Zn ×2 at 0.6942 0.8161 0.4436; neighbours 3 O at 1.86 Å
Zn ×2 at 0.2488 0.7985 0.0699; neighbours 3 O at 1.89–1.91 Å
P ×2 at 0.6172 0.8026 0.7626; neighbours 4 O at 1.51–1.60 Å
P ×2 at 0.2679 0.8178 0.7235; neighbours 4 O at 1.51–1.61 Å
N ×2 at 0.5763 0.7979 0.1124
N ×2 at 0.9712 0.3400 0.8258; neighbours 1 O at 1.14 Å
O ×2 at 0.7746 0.0664 0.3417; neighbours 1 P at 1.51 Å, 1 Zn at 1.87 Å
O ×2 at 0.5910 0.8970 0.5975; neighbours 1 P at 1.52 Å, 1 Zn at 1.86 Å
O ×2 at 0.9649 0.2508 0.7078; neighbours 1 N at 1.14 Å
O ×2 at 0.2361 0.0081 0.5971; neighbours 1 P at 1.51 Å, 1 Zn at 1.86 Å
O ×2 at 0.1923 0.8767 0.8559; neighbours 1 P at 1.51 Å, 1 Zn at 1.89 Å
O ×2 at 0.4516 0.8211 0.8062; neighbours 2 P at 1.60 Å
O ×2 at 0.7261 0.9614 0.8801; neighbours 1 P at 1.51 Å, 1 Zn at 1.90 Å
O ×2 at 0.3357 0.0366 0.2240; neighbours 1 P at 1.51 Å, 1 Zn at 1.91 Å
Volume 103.5 Å³ per formula unit, formation energy -893 kJ/mol